Crystal structures (calculated, machine-learned potential, ±1.2 kcal/mol per atom)

PtH24C8N2F6
Space group I4/m (No. 87), 82 atoms in the conventional cell
Cell: a = 7.923 Å, c = 11.193 Å
H ×16 at 0.2565 0.5611 0.2316; neighbours 1 C at 1.09 Å
H ×16 at 0.1711 0.4304 0.1162; neighbours 1 C at 1.09 Å
H ×16 at 0.1201 0.6502 0.1202; neighbours 1 C at 1.09 Å
Pt ×2 at 0.0000 0.0000 0.0000; neighbours 6 F at 1.93 Å
C ×16 at 0.1488 0.5390 0.1734; neighbours 3 H at 1.09 Å, 1 N at 1.49 Å
N ×4 at 0.0000 0.5000 0.2500; neighbours 4 C at 1.49 Å
F ×4 at 0.0000 0.0000 0.1728; neighbours 1 Pt at 1.93 Å
F ×8 at 0.1203 0.2124 0.0000; neighbours 1 Pt at 1.93 Å
Volume 351.4 Å³ per formula unit, formation energy -480 kcal/mol

C8H2F5N3S
Space group P2_1/c (No. 14), 76 atoms in the conventional cell
Cell: a = 11.630 Å, b = 6.893 Å, c = 11.520 Å, β = 103.31 °
H ×4 at 0.0029 0.5082 0.1219; neighbours 1 N at 1.02 Å
H ×4 at 0.0659 0.1394 0.2828; neighbours 1 N at 1.02 Å
C ×4 at 0.6112 0.2675 0.1528; neighbours 1 F at 1.33 Å, 2 C at 1.38 Å
C ×4 at 0.2706 0.6885 0.1163; neighbours 1 F at 1.33 Å, 2 C at 1.38 Å
C ×4 at 0.5986 0.0873 0.2020; neighbours 1 F at 1.32 Å, 2 C at 1.39 Å
C ×4 at 0.6821 0.4073 0.2201; neighbours 1 F at 1.33 Å, 2 C at 1.38 Å
C ×4 at 0.3418 0.5474 0.1819; neighbours 1 F at 1.33 Å, 2 C at 1.38 Å
C ×4 at 0.0829 0.2450 0.4505; neighbours 2 N at 1.32–1.34 Å, 1 S at 1.74 Å
C ×4 at 0.7436 0.3713 0.3374; neighbours 3 C at 1.39–1.46 Å
C ×4 at 0.1830 0.0208 0.0916; neighbours 1 N at 1.30 Å, 1 C at 1.46 Å, 1 S at 1.74 Å
S ×4 at 0.1710 0.4447 0.4397; neighbours 2 C at 1.74 Å
N ×4 at 0.0315 0.1363 0.3565; neighbours 2 H at 1.02 Å, 1 C at 1.34 Å
N ×4 at 0.0677 0.2830 0.0593; neighbours 1 C at 1.32 Å, 1 N at 1.36 Å
N ×4 at 0.1250 0.1489 0.1383; neighbours 1 C at 1.30 Å, 1 N at 1.36 Å
F ×4 at 0.5544 0.3058 0.0415; neighbours 1 C at 1.33 Å
F ×4 at 0.2152 0.6459 0.0047; neighbours 1 C at 1.33 Å
F ×4 at 0.3536 0.3754 0.1342; neighbours 1 C at 1.33 Å
F ×4 at 0.4701 0.4540 0.3618; neighbours 1 C at 1.32 Å
F ×4 at 0.3129 0.0795 0.3301; neighbours 1 C at 1.33 Å
Volume 224.7 Å³ per formula unit, formation energy -170 kcal/mol

C3H14F4N6S3Te
Space group P2_1/c (No. 14), 124 atoms in the conventional cell
Cell: a = 5.830 Å, b = 20.862 Å, c = 11.346 Å, β = 96.79 °
Te ×4 at 0.3671 0.0980 0.0639; neighbours 2 S at 2.43–2.46 Å
H ×4 at 0.4471 0.9814 0.3807; neighbours 1 N at 1.02 Å
H ×4 at 0.4350 0.8522 0.4712; neighbours 1 N at 1.01 Å
H ×4 at 0.2625 0.4989 0.0723; neighbours 1 N at 1.02 Å
H ×4 at 0.2956 0.6720 0.2631; neighbours 1 N at 1.04 Å
H ×4 at 0.2882 0.2892 0.2404; neighbours 1 N at 1.01 Å
H ×4 at 0.2827 0.1227 0.4872; neighbours 1 N at 1.02 Å
H ×4 at 0.3967 0.8739 0.2421; neighbours 1 F at 0.95 Å
H ×4 at 0.1912 0.6556 0.1145; neighbours 1 N at 1.02 Å
H ×4 at 0.2335 0.7888 0.1382; neighbours 1 N at 1.01 Å
H ×4 at 0.1130 0.7890 0.9878; neighbours 1 N at 1.05 Å
H ×4 at 0.1008 0.4697 0.3601; neighbours 1 N at 1.01 Å
H ×4 at 0.9957 0.2651 0.2096; neighbours 1 N at 1.04 Å
H ×4 at 0.0843 0.9190 0.4506; neighbours 1 F at 1.04 Å
H ×4 at 0.9950 0.4861 0.2121; neighbours 1 N at 1.02 Å
C ×4 at 0.4718 0.1397 0.3509; neighbours 2 N at 1.31 Å, 1 S at 1.75 Å
C ×4 at 0.3432 0.4758 0.2485; neighbours 2 N at 1.32 Å, 1 S at 1.74 Å
C ×4 at 0.1104 0.2911 0.3811; neighbours 2 N at 1.31 Å, 1 S at 1.77 Å
S ×4 at 0.4292 0.9544 0.1450; neighbours 1 C at 1.74 Å
S ×4 at 0.3687 0.2945 0.4805; neighbours 1 C at 1.77 Å, 1 Te at 2.43 Å
S ×4 at 0.2225 0.1278 0.2511; neighbours 1 C at 1.75 Å, 1 Te at 2.46 Å
N ×4 at 0.3873 0.4863 0.1390; neighbours 2 H at 1.02 Å, 1 C at 1.32 Å
N ×4 at 0.4415 0.1333 0.4642; neighbours 2 H at 1.01 Å, 1 C at 1.32 Å
N ×4 at 0.3256 0.6549 0.1802; neighbours 2 H at 1.02–1.04 Å, 1 C at 1.31 Å
N ×4 at 0.1301 0.2846 0.2673; neighbours 2 H at 1.01–1.04 Å, 1 C at 1.32 Å
N ×4 at 0.1310 0.4813 0.2773; neighbours 2 H at 1.01–1.02 Å, 1 C at 1.32 Å
N ×4 at 0.0908 0.7903 0.0782; neighbours 2 H at 1.01–1.05 Å, 1 C at 1.31 Å
F ×4 at 0.4042 0.8354 0.2878; neighbours 1 H at 0.95 Å
F ×4 at 0.1898 0.7159 0.3623
F ×4 at 0.1711 0.9715 0.4229
F ×4 at 0.9860 0.3761 0.0249; neighbours 1 H at 1.04 Å
Volume 342.6 Å³ per formula unit, formation energy -393 kcal/mol

* * *

Crystal structure (±5 kJ/mol per atom)

C2H12F6N2Si
Space group Pnnm (No. 58), 46 atoms in the conventional cell
Cell: a = 7.068 Å, b = 9.276 Å, c = 6.225 Å
Si ×2 at 0.0000 0.0000 0.5000; neighbours 6 F at 1.69 Å
H ×8 at 0.1586 0.1320 0.8680; neighbours 1 N at 1.03 Å
H ×8 at 0.0024 0.6380 0.1423; neighbours 1 C at 1.08 Å
H ×4 at 0.6355 0.7297 0.5000; neighbours 1 C at 1.08 Å
H ×4 at 0.2825 0.2558 0.0000; neighbours 1 N at 1.02 Å
C ×4 at 0.4918 0.2050 0.5000; neighbours 3 H at 1.08 Å, 1 N at 1.48 Å
N ×4 at 0.3413 0.6984 0.5000; neighbours 3 H at 1.02 Å, 1 C at 1.48 Å
F ×4 at 0.0300 0.1805 0.5000; neighbours 1 Si at 1.69 Å
F ×8 at 0.1672 0.9823 0.3082; neighbours 1 Si at 1.69 Å
Volume 204.1 Å³ per formula unit, formation energy -2870 kJ/mol